Crystal structure (computed, machine-learned potential, ±0.03 eV/atom)

### RbAgF3
Space group I4/mcm (No. 140), 20 atoms in the conventional cell
Cell: a = 6.273 Å, c = 8.412 Å
Rb ×4 at 0.0000 0.0000 0.7500
Ag ×4 at 0.0000 0.5000 0.5000
F ×8 at 0.2709 0.7709 0.0000
F ×4 at 0.5000 0.0000 0.2500
Volume 82.8 Å³ per formula unit, formation energy -1.922 eV/atom

* * *

Crystal structures (±5 kJ/mol per atom)

### LiMnHSO5
Space group P2_1/c (No. 14), 36 atoms in the conventional cell
Cell: a = 9.575 Å, b = 5.508 Å, c = 7.524 Å, β = 109.76 °
Li ×4; neighbours 4 O at 1.94–1.98 Å
Mn ×4; neighbours 6 O at 2.11–2.28 Å
H ×4; neighbours 1 O at 0.97 Å
S ×4; neighbours 4 O at 1.46–1.49 Å
O ×4; neighbours 1 H at 0.97 Å, 3 Mn at 2.11–2.16 Å
O ×4; neighbours 1 S at 1.49 Å, 2 Mn at 2.26–2.28 Å
O ×4; neighbours 1 S at 1.48 Å, 1 Li at 1.98 Å, 1 Mn at 2.23 Å
O ×4; neighbours 1 S at 1.46 Å, 1 Li at 1.95 Å
O ×4; neighbours 1 S at 1.47 Å, 2 Li at 1.94–1.97 Å
Volume 93.4 Å³ per formula unit, formation energy -1661 kJ/mol

---

### CuNpPO
Space group P4/nmm (No. 129), 8 atoms in the conventional cell
Cell: a = 3.778 Å, c = 8.151 Å
Np ×2; neighbours 4 O at 2.30 Å, 4 P at 2.97 Å, 4 Cu at 3.34 Å
Cu ×2; neighbours 4 P at 2.38 Å, 4 Cu at 2.67 Å, 4 Np at 3.34 Å
P ×2; neighbours 4 Cu at 2.38 Å, 4 Np at 2.97 Å
O ×2; neighbours 4 Np at 2.30 Å
Volume 58.2 Å³ per formula unit, formation energy -711 kJ/mol
Same arrangement of atoms: CuUPO, BaMnSbF, BaCuTeF, BaCdAsF

---

### Cs7CaAu5O2
Space group Cm (No. 8), 30 atoms in the conventional cell
Cell: a = 19.072 Å, b = 5.877 Å, c = 11.752 Å, β = 127.22 °
Cs ×2; neighbours 1 O at 2.81 Å, 5 Au at 3.48–4.57 Å, 7 Cs at 3.92–4.33 Å, 1 Ca at 3.97 Å
Cs ×2; neighbours 2 O at 3.01 Å, 6 Au at 3.52–4.18 Å, 5 Cs at 4.02–4.18 Å, 2 Ca at 4.09 Å
Cs ×2; neighbours 1 O at 2.98 Å, 7 Au at 3.48–4.20 Å, 1 Ca at 3.86 Å, 6 Cs at 4.02–4.33 Å
Cs ×2; neighbours 1 O at 2.80 Å, 4 Au at 3.50–3.95 Å, 4 Cs at 3.91–4.14 Å
Cs ×2; neighbours 1 O at 3.37 Å, 6 Au at 3.62–3.74 Å, 6 Cs at 4.02–4.30 Å
Cs ×2; neighbours 2 O at 2.95 Å, 5 Au at 3.58–3.73 Å, 5 Cs at 4.02–4.18 Å
Cs ×2; neighbours 1 O at 2.83 Å, 5 Au at 3.54–3.75 Å, 5 Cs at 3.91–4.05 Å
Ca ×2; neighbours 1 O at 2.21 Å, 4 Au at 2.99–3.20 Å, 4 Cs at 3.86–4.09 Å
Au ×2; neighbours 1 Au at 2.88 Å, 1 Ca at 3.19 Å, 8 Cs at 3.60–4.57 Å
Au ×2; neighbours 2 Ca at 3.20 Å, 6 Cs at 3.54–3.94 Å
Au ×2; neighbours 2 O at 1.99–2.04 Å, 1 Ca at 2.99 Å, 7 Cs at 3.55–3.74 Å
Au ×2; neighbours 1 Au at 2.88 Å, 9 Cs at 3.48–4.20 Å
Au ×2; neighbours 8 Cs at 3.48–3.75 Å
O ×2; neighbours 1 Au at 2.04 Å, 1 Ca at 2.21 Å, 4 Cs at 2.81–3.37 Å
O ×2; neighbours 1 Au at 1.99 Å, 5 Cs at 2.80–2.98 Å
Volume 524.5 Å³ per formula unit, formation energy -844 kJ/mol

---

### LiBaNi3V2H2O10
Space group Cm (No. 8), 38 atoms in the conventional cell
Cell: a = 10.064 Å, b = 5.874 Å, c = 7.194 Å, β = 104.92 °
Ba ×2; neighbours 9 O at 2.68–3.03 Å
Li ×2; neighbours 4 O at 1.83–2.15 Å
V ×2; neighbours 5 O at 1.73–2.65 Å
V ×2; neighbours 4 O at 1.69–1.75 Å
Ni ×2; neighbours 6 O at 1.95–2.22 Å
Ni ×4; neighbours 6 O at 1.97–2.15 Å
H ×2; neighbours 1 O at 0.97 Å
H ×2; neighbours 1 O at 0.97 Å
O ×4; neighbours 1 V at 1.85 Å, 2 Ni at 2.09–2.15 Å, 1 Li at 2.15 Å, 1 Ba at 2.88 Å
O ×4; neighbours 1 V at 1.75 Å, 2 Ni at 2.08–2.22 Å, 1 Ba at 2.68 Å
O ×2; neighbours 1 V at 1.82 Å, 1 Li at 1.83 Å, 2 Ni at 2.00 Å
O ×2; neighbours 1 V at 1.73 Å, 2 Ni at 2.07 Å, 1 Ba at 2.69 Å
O ×2; neighbours 2 V at 1.69–2.65 Å, 1 Ba at 2.73 Å
O ×2; neighbours 1 V at 1.73 Å, 1 Li at 2.09 Å, 2 Ba at 3.03 Å
O ×2; neighbours 1 H at 0.97 Å, 3 Ni at 1.99 Å, 1 Ba at 3.02 Å
O ×2; neighbours 1 H at 0.97 Å, 3 Ni at 1.95–1.97 Å
Volume 205.5 Å³ per formula unit, formation energy -3557 kJ/mol

---

### Li5Co2MnO8
Space group Cm (No. 8), 32 atoms in the conventional cell
Cell: a = 18.969 Å, b = 2.829 Å, c = 4.878 Å, β = 93.47 °
Li ×2; neighbours 6 O at 1.88–2.31 Å
Li ×2; neighbours 6 O at 1.89–2.36 Å
Li ×2; neighbours 6 O at 1.90–2.38 Å
Li ×2; neighbours 6 O at 1.88–2.32 Å
Li ×2; neighbours 6 O at 1.97–2.05 Å
Mn ×2; neighbours 6 O at 1.90–1.92 Å
Co ×2; neighbours 6 O at 1.91 Å
Co ×2; neighbours 6 O at 1.84–1.92 Å
O ×2; neighbours 2 Mn at 1.91 Å, 1 Co at 1.92 Å, 3 Li at 2.32–2.35 Å
O ×2; neighbours 1 Co at 1.84 Å, 5 Li at 1.88–2.05 Å
O ×2; neighbours 1 Mn at 1.90 Å, 2 Co at 1.92 Å, 3 Li at 2.20–2.36 Å
O ×2; neighbours 4 Li at 1.88–1.97 Å, 2 Co at 1.92 Å
O ×2; neighbours 4 Li at 1.90–1.98 Å, 2 Co at 1.92 Å
O ×2; neighbours 2 Mn at 1.92 Å, 1 Co at 1.92 Å, 3 Li at 2.22–2.36 Å
O ×2; neighbours 1 Co at 1.84 Å, 5 Li at 1.88–2.05 Å
O ×2; neighbours 1 Mn at 1.90 Å, 2 Co at 1.91 Å, 3 Li at 2.31–2.38 Å
Volume 130.7 Å³ per formula unit, formation energy -2808 kJ/mol

---

### Ca2Mn2O5
Space group P1 (No. 1), 36 atoms in the conventional cell
Cell: a = 5.495 Å, b = 7.438 Å, c = 10.812 Å, α = 90.09 °, β = 90.84 °, γ = 90.21 °
Ca ×1; neighbours 9 O at 2.26–3.12 Å
Ca ×1; neighbours 7 O at 2.26–2.92 Å
Ca ×1; neighbours 7 O at 2.28–3.00 Å
Ca ×1; neighbours 7 O at 2.33–2.59 Å
Ca ×1; neighbours 8 O at 2.24–3.10 Å
Ca ×1; neighbours 9 O at 2.30–3.12 Å
Ca ×1; neighbours 7 O at 2.26–2.84 Å
Ca ×1; neighbours 9 O at 2.38–3.12 Å
Mn ×1; neighbours 6 O at 1.84–2.01 Å
Mn ×1; neighbours 4 O at 1.84–1.89 Å
Mn ×1; neighbours 5 O at 1.87–2.07 Å
Mn ×1; neighbours 6 O at 1.89–2.20 Å
Mn ×1; neighbours 4 O at 2.01–2.09 Å
Mn ×1; neighbours 6 O at 1.86–2.02 Å
Mn ×1; neighbours 5 O at 1.86–2.03 Å
Mn ×1; neighbours 4 O at 1.96–2.06 Å
O ×1; neighbours 2 Mn at 1.96–2.02 Å, 3 Ca at 2.28–3.12 Å
O ×1; neighbours 2 Mn at 1.96–2.09 Å, 2 Ca at 2.26–2.36 Å
O ×1; neighbours 2 Mn at 1.88–2.03 Å, 3 Ca at 2.31–2.77 Å
O ×1; neighbours 2 Mn at 1.86–2.05 Å, 2 Ca at 2.24–2.26 Å
O ×1; neighbours 2 Mn at 1.89–2.02 Å, 4 Ca at 2.38–3.00 Å
O ×1; neighbours 2 Mn at 1.95–1.97 Å, 4 Ca at 2.30–3.06 Å
O ×1; neighbours 2 Mn at 1.87–1.94 Å, 3 Ca at 2.35–2.92 Å
O ×1; neighbours 2 Mn at 1.86–2.07 Å, 4 Ca at 2.33–2.74 Å
O ×1; neighbours 2 Mn at 1.87–2.01 Å, 3 Ca at 2.33–3.12 Å
O ×1; neighbours 2 Mn at 1.84–2.20 Å, 4 Ca at 2.41–2.89 Å
O ×1; neighbours 2 Mn at 1.93–1.95 Å, 4 Ca at 2.26–2.94 Å
O ×1; neighbours 2 Mn at 1.89–2.07 Å, 4 Ca at 2.35–2.84 Å
O ×1; neighbours 2 Mn at 1.87–1.89 Å, 3 Ca at 2.29–2.99 Å
O ×1; neighbours 2 Mn at 1.84–1.87 Å, 3 Ca at 2.33–2.98 Å
O ×1; neighbours 2 Mn at 1.89–2.06 Å, 2 Ca at 2.30–2.34 Å
O ×1; neighbours 2 Mn at 1.92–1.97 Å, 3 Ca at 2.32–2.45 Å
O ×1; neighbours 2 Mn at 1.96–2.01 Å, 2 Ca at 2.33–2.36 Å
O ×1; neighbours 2 Mn at 1.86–1.90 Å, 4 Ca at 2.39–3.12 Å
O ×1; neighbours 2 Mn at 2.00–2.04 Å, 3 Ca at 2.43–3.10 Å
O ×1; neighbours 2 Mn at 1.91–1.93 Å, 3 Ca at 2.34–2.51 Å
Volume 110.5 Å³ per formula unit, formation energy -2212 kJ/mol